# Relaxed crystal structures (calculated, machine-learned potential, ±3 kJ/mol per atom)

### Y3NbO7
Space group P-1 (No. 2), 22 atoms in the conventional cell
Cell: a = 5.301 Å, b = 7.523 Å, c = 8.141 Å, α = 63.05 °, β = 87.57 °, γ = 87.66 °
Y ×1 at 0.0000 0.0000 0.0000; neighbours 8 O at 2.19–2.50 Å
Y ×1 at 0.0000 0.5000 0.0000; neighbours 6 O at 2.19–2.47 Å
Y ×2 at 0.5273 0.8823 0.7562; neighbours 7 O at 2.18–2.47 Å
Y ×2 at 0.4648 0.6356 0.2500; neighbours 7 O at 2.17–2.51 Å
Nb ×2 at 0.0003 0.2154 0.5226; neighbours 6 O at 1.88–2.27 Å
O ×2 at 0.2455 0.7441 0.9771; neighbours 4 Y at 2.18–2.35 Å
O ×2 at 0.7669 0.1120 0.7564; neighbours 1 Nb at 2.07 Å, 3 Y at 2.19 Å
O ×2 at 0.2346 0.5705 0.5474; neighbours 1 Nb at 1.88 Å, 2 Y at 2.32–2.51 Å
O ×2 at 0.7837 0.6467 0.7030; neighbours 1 Nb at 1.99 Å, 3 Y at 2.37–2.47 Å
O ×2 at 0.2609 0.2780 0.9772; neighbours 4 Y at 2.17–2.49 Å
O ×2 at 0.7485 0.8420 0.2949; neighbours 1 Nb at 1.93 Å, 3 Y at 2.36–2.50 Å
O ×2 at 0.7756 0.0531 0.4654; neighbours 2 Nb at 1.95–2.27 Å, 2 Y at 2.34–2.47 Å
Volume 144.5 Å³ per formula unit, formation energy -3883 kJ/mol

---

### YbNbO4
Space group C2/c (No. 15), 24 atoms in the conventional cell
Cell: a = 6.930 Å, b = 10.798 Å, c = 5.024 Å, β = 131.28 °
Yb ×4 at 0.5000 0.8711 0.7500; neighbours 8 O at 2.27–2.38 Å
Nb ×4 at 0.0000 0.8948 0.7500; neighbours 6 O at 1.85–2.36 Å
O ×8 at 0.1599 0.7886 0.6595; neighbours 1 Nb at 1.85 Å, 2 Yb at 2.27–2.33 Å
O ×8 at 0.7476 0.5314 0.7133; neighbours 2 Nb at 1.93–2.36 Å, 2 Yb at 2.28–2.38 Å
Volume 70.6 Å³ per formula unit, formation energy -1936 kJ/mol

---

### YbNbO3
Space group Pm-3m (No. 221), 5 atoms in the conventional cell
Cell: a = 3.990 Å
Yb ×1 at 0.0000 0.0000 0.0000; neighbours 12 O at 2.82 Å
Nb ×1 at 0.5000 0.5000 0.5000; neighbours 6 O at 1.99 Å
O ×3 at 0.5000 0.5000 0.0000; neighbours 2 Nb at 1.99 Å, 4 Yb at 2.82 Å
Volume 63.5 Å³ per formula unit, formation energy -1416 kJ/mol